Crystal structures (computed, ±0.05 eV/atom)

### LiBe2Rh
Space group Fm-3m (No. 225), 16 atoms in the conventional cell
Cell: a = 5.448 Å
Li ×4 at 0.5000 0.0000 0.5000
Be ×8 at 0.2500 0.2500 0.7500
Rh ×4 at 0.0000 0.0000 0.5000
Volume 40.4 Å³ per formula unit, formation energy −0.306 eV/atom
Same arrangement of atoms: PaAu2Bi, YLuCu2

### LiBeSb
Space group F-43m (No. 216), 12 atoms in the conventional cell
Cell: a = 5.835 Å
Li ×4 at 0.0000 0.0000 0.5000
Be ×4 at 0.2500 0.2500 0.2500
Sb ×4 at 0.0000 0.0000 0.0000
Volume 49.7 Å³ per formula unit, formation energy −0.378 eV/atom
Same arrangement of atoms: ZrRhAs, VNiAl, MnTcAl, CaBeHf

### LiBeSb
Space group P6_3mc (No. 186), 6 atoms in the conventional cell
Cell: a = 4.133 Å, c = 6.701 Å
Li ×2 at 0.0000 0.0000 0.6548
Be ×2 at 0.6667 0.3333 0.5057
Sb ×2 at 0.6667 0.3333 0.8896
Volume 49.6 Å³ per formula unit, formation energy −0.365 eV/atom
Same arrangement of atoms: LiZnSb